Crystal structures (calculated, from a machine-learned potential, ±3 kJ/mol per atom)

### Tl2Mo15Se19
Space group C2/c (No. 15), 144 atoms in the conventional cell
Cell: a = 16.815 Å, b = 9.581 Å, c = 20.070 Å, β = 106.15 °
Tl ×8 at 0.3595 0.2532 0.3348; neighbours 10 Se at 3.16–3.78 Å
Mo ×8 at 0.3442 0.3459 0.0596; neighbours 5 Se at 2.52–2.59 Å, 4 Mo at 2.64–2.78 Å
Mo ×8 at 0.2792 0.0940 0.0577; neighbours 5 Se at 2.55–2.61 Å, 4 Mo at 2.64–2.75 Å
Mo ×8 at 0.1844 0.3140 0.0604; neighbours 5 Se at 2.52–2.59 Å, 4 Mo at 2.65–2.78 Å
Mo ×8 at 0.0427 0.8200 0.6318; neighbours 5 Se at 2.53–2.71 Å, 4 Mo at 2.64–2.80 Å
Mo ×8 at 0.9556 0.5903 0.6321; neighbours 5 Se at 2.53–2.70 Å, 4 Mo at 2.64–2.79 Å
Mo ×8 at 0.8852 0.8374 0.6318; neighbours 5 Se at 2.53–2.71 Å, 4 Mo at 2.65–2.79 Å
Mo ×4 at 0.0000 0.9102 0.7500; neighbours 4 Se at 2.53–2.59 Å, 6 Mo at 2.67–2.80 Å
Mo ×8 at 0.0795 0.6690 0.7503; neighbours 4 Se at 2.53–2.59 Å, 6 Mo at 2.67–2.79 Å
Se ×8 at 0.4293 0.1265 0.0478; neighbours 4 Mo at 2.53–2.64 Å
Se ×8 at 0.1225 0.0668 0.0490; neighbours 4 Mo at 2.54–2.64 Å, 1 Tl at 3.76 Å
Se ×8 at 0.2465 0.5580 0.0505; neighbours 4 Mo at 2.55–2.64 Å, 1 Tl at 3.78 Å
Se ×8 at 0.9795 0.0596 0.6427; neighbours 4 Mo at 2.53–2.63 Å, 1 Tl at 3.17 Å
Se ×8 at 0.1110 0.5713 0.6435; neighbours 4 Mo at 2.53–2.63 Å, 1 Tl at 3.16 Å
Se ×8 at 0.3039 0.1151 0.6428; neighbours 4 Mo at 2.53–2.63 Å, 1 Tl at 3.17 Å
Se ×4 at 0.0000 0.4379 0.7500; neighbours 4 Mo at 2.59–2.70 Å, 2 Tl at 3.75 Å
Se ×8 at 0.3462 0.4050 0.7499; neighbours 4 Mo at 2.58–2.71 Å, 2 Tl at 3.67–3.73 Å
Se ×8 at 0.3040 0.2556 0.1637; neighbours 3 Mo at 2.52–2.57 Å, 1 Tl at 3.30 Å
Se ×8 at 0.9262 0.7494 0.5272; neighbours 3 Mo at 2.53 Å, 1 Tl at 3.71 Å
Volume 776.4 Å³ per formula unit, formation energy -1958 kJ/mol

### Tl3Mo15Se19
Space group P2_1/m (No. 11), 74 atoms in the conventional cell
Cell: a = 9.768 Å, b = 19.363 Å, c = 9.789 Å, β = 119.10 °
Tl ×4 at 0.6570 0.6309 0.3292; neighbours 7 Se at 3.10–3.65 Å
Tl ×2 at 0.9490 0.7500 0.1787; neighbours 6 Se at 2.79–3.17 Å
Mo ×2 at 0.4842 0.7500 0.6519; neighbours 4 Se at 2.56 Å, 6 Mo at 2.71–2.74 Å
Mo ×2 at 0.3346 0.7500 0.8248; neighbours 4 Se at 2.56 Å, 6 Mo at 2.67–2.78 Å
Mo ×2 at 0.1650 0.7500 0.5070; neighbours 4 Se at 2.57–2.66 Å, 6 Mo at 2.72–2.79 Å
Mo ×4 at 0.4936 0.6335 0.8101; neighbours 5 Se at 2.52–2.68 Å, 4 Mo at 2.62–2.78 Å
Mo ×4 at 0.1874 0.6334 0.6843; neighbours 5 Se at 2.54–2.70 Å, 4 Mo at 2.62–2.79 Å
Mo ×4 at 0.3214 0.6334 0.5038; neighbours 5 Se at 2.53–2.70 Å, 4 Mo at 2.63–2.74 Å
Mo ×4 at 0.8308 0.5581 0.8480; neighbours 5 Se at 2.49–2.66 Å, 4 Mo at 2.66–2.75 Å
Mo ×4 at 0.1519 0.5564 0.9831; neighbours 5 Se at 2.52–2.64 Å, 4 Mo at 2.63–2.75 Å
Mo ×4 at 0.0148 0.5571 0.1571; neighbours 5 Se at 2.57–2.67 Å, 4 Mo at 2.63–2.70 Å
Se ×2 at 0.6339 0.7500 0.9507; neighbours 4 Mo at 2.56–2.65 Å, 1 Tl at 2.79 Å
Se ×2 at 0.0340 0.7500 0.6803; neighbours 4 Mo at 2.57–2.70 Å
Se ×2 at 0.3203 0.7500 0.3528; neighbours 4 Mo at 2.56–2.70 Å, 1 Tl at 3.17 Å
Se ×4 at 0.9966 0.6611 0.9777; neighbours 3 Mo at 2.49–2.62 Å, 1 Tl at 2.82 Å
Se ×4 at 0.7110 0.5529 0.0330; neighbours 4 Mo at 2.55–2.68 Å, 1 Tl at 3.53 Å
Se ×4 at 0.9664 0.5504 0.6809; neighbours 4 Mo at 2.56–2.68 Å, 1 Tl at 3.65 Å
Se ×4 at 0.3213 0.5506 0.2833; neighbours 4 Mo at 2.54–2.69 Å, 1 Tl at 3.45 Å
Se ×4 at 0.6221 0.6414 0.6297; neighbours 4 Mo at 2.56–2.66 Å, 1 Tl at 3.13 Å
Se ×4 at 0.3648 0.6417 0.9864; neighbours 4 Mo at 2.56–2.64 Å, 1 Tl at 3.18 Å
Se ×4 at 0.0191 0.6307 0.3892; neighbours 4 Mo at 2.54–2.67 Å, 2 Tl at 2.95–3.29 Å
Se ×4 at 0.6654 0.0293 0.3347; neighbours 3 Mo at 2.52–2.54 Å, 1 Tl at 3.10 Å
Volume 808.9 Å³ per formula unit, formation energy -1960 kJ/mol

### TlMo6Se8
Space group R-3 (No. 148), 45 atoms in the conventional cell
Cell: a = 9.496 Å, c = 12.137 Å
Tl ×3 at 0.6667 0.3333 0.3333; neighbours 8 Se at 2.98–3.24 Å
Mo ×18 at 0.3211 0.4984 0.2592; neighbours 5 Se at 2.50–2.72 Å, 4 Mo at 2.67–2.72 Å
Se ×6 at 0.3333 0.6667 0.4211; neighbours 3 Mo at 2.50 Å, 1 Tl at 2.98 Å
Se ×18 at 0.3615 0.9950 0.2483; neighbours 4 Mo at 2.56–2.72 Å, 1 Tl at 3.24 Å
Volume 316.0 Å³ per formula unit, formation energy -815 kJ/mol

### VMo6Se8
Space group R-3 (No. 148), 45 atoms in the conventional cell
Cell: a = 9.352 Å, c = 11.352 Å
V ×3 at 0.6667 0.3333 0.3333; neighbours 8 Se at 2.57–2.98 Å
Mo ×18 at 0.1528 0.1755 0.4004; neighbours 5 Se at 2.51–2.67 Å, 4 Mo at 2.68–2.74 Å
Se ×18 at 0.9456 0.2905 0.4157; neighbours 4 Mo at 2.55–2.67 Å, 1 V at 2.98 Å
Se ×6 at 0.0000 0.0000 0.2261; neighbours 3 Mo at 2.51 Å, 1 V at 2.57 Å
Volume 286.6 Å³ per formula unit, formation energy -794 kJ/mol

### Mo3WSe8
Space group P3m1 (No. 156), 12 atoms in the conventional cell
Cell: a = 3.276 Å, c = 34.789 Å
Mo ×1 at 0.0000 0.0000 0.0977; neighbours 6 Se at 2.52 Å
Mo ×1 at 0.0000 0.0000 0.4682; neighbours 6 Se at 2.52 Å
Mo ×1 at 0.3333 0.6667 0.2830; neighbours 6 Se at 2.52 Å
W ×1 at 0.3333 0.6667 0.6541; neighbours 6 Se at 2.52 Å
Se ×1 at 0.0000 0.0000 0.3308; neighbours 3 Mo at 2.52 Å
Se ×1 at 0.0000 0.0000 0.7021; neighbours 3 W at 2.52 Å
Se ×1 at 0.3333 0.6667 0.0498; neighbours 3 Mo at 2.52 Å
Se ×1 at 0.3333 0.6667 0.4203; neighbours 3 Mo at 2.52 Å
Se ×1 at 0.3333 0.6667 0.1456; neighbours 3 Mo at 2.52 Å
Se ×1 at 0.3333 0.6667 0.5160; neighbours 3 Mo at 2.52 Å
Se ×1 at 0.0000 0.0000 0.2351; neighbours 3 Mo at 2.52 Å
Se ×1 at 0.0000 0.0000 0.6060; neighbours 3 W at 2.53 Å
Volume 323.3 Å³ per formula unit, formation energy -823 kJ/mol

### Mo2WSe6
Space group P-6m2 (No. 187), 9 atoms in the conventional cell
Cell: a = 3.275 Å, c = 28.580 Å
Mo ×2 at 0.3333 0.6667 0.7736; neighbours 6 Se at 2.52 Å
W ×1 at 0.6667 0.3333 0.0000; neighbours 6 Se at 2.52 Å
Se ×2 at 0.3333 0.6667 0.0585; neighbours 3 W at 2.52 Å
Se ×2 at 0.6667 0.3333 0.7154; neighbours 3 Mo at 2.52 Å
Se ×2 at 0.6667 0.3333 0.1681; neighbours 3 Mo at 2.52 Å
Volume 265.4 Å³ per formula unit, formation energy -602 kJ/mol